Relaxed crystal structure (calculated, ±0.03 eV/atom)

### Ba2GdB2ClO6
Space group P2_1/m (No. 11), 24 atoms in the conventional cell
Cell: a = 6.444 Å, b = 5.302 Å, c = 11.314 Å, β = 96.03 °
Ba ×2 at 0.0948 0.2500 0.7093; neighbours 8 O at 2.73–3.47 Å, 2 Cl at 3.52 Å
Ba ×2 at 0.3395 0.2500 0.0725; neighbours 5 O at 2.61–2.99 Å, 4 Cl at 3.18–3.35 Å
Gd ×2 at 0.3456 0.2500 0.4111; neighbours 7 O at 2.28–2.42 Å
B ×2 at 0.3735 0.7500 0.2218; neighbours 3 O at 1.37 Å
B ×2 at 0.7884 0.2500 0.4242; neighbours 3 O at 1.35–1.38 Å
Cl ×2 at 0.8485 0.2500 0.0851; neighbours 6 Ba at 3.18–3.52 Å
O ×4 at 0.2863 0.9718 0.2577; neighbours 1 B at 1.38 Å, 1 Gd at 2.28 Å, 2 Ba at 2.61–2.78 Å
O ×4 at 0.6754 0.0295 0.4320; neighbours 1 B at 1.38 Å, 2 Gd at 2.33–2.42 Å, 1 Ba at 2.73 Å
O ×2 at 0.9901 0.2500 0.4024; neighbours 1 B at 1.35 Å, 1 Gd at 2.28 Å, 3 Ba at 2.96–3.47 Å
O ×2 at 0.5250 0.7500 0.1452; neighbours 1 B at 1.37 Å, 4 Ba at 2.70–2.99 Å
Volume 192.2 Å³ per formula unit, formation energy -3.263 eV/atom